# Relaxed crystal structures (calculated, ±1.2 kcal/mol per atom)

### LiAu2Sb
Space group Fmmm (No. 69), 16 atoms in the conventional cell
Cell: a = 5.714 Å, b = 7.028 Å, c = 7.172 Å
Li ×4 at 0.5000 0.5000 0.5000; neighbours 2 Sb at 2.86 Å, 8 Au at 2.89 Å
Sb ×4 at 0.0000 0.5000 0.5000; neighbours 2 Li at 2.86 Å, 8 Au at 2.89 Å
Au ×8 at 0.2500 0.7500 0.7500; neighbours 2 Au at 2.86 Å, 4 Sb at 2.89 Å, 4 Li at 2.89 Å
Volume 72.0 Å³ per formula unit, formation energy -21 kcal/mol

---

### Li2AuSi
Space group F-43m (No. 216), 16 atoms in the conventional cell
Cell: a = 6.006 Å
Li ×4 at 0.0000 0.5000 0.0000; neighbours 4 Li at 2.60 Å, 4 Si at 2.60 Å, 6 Au at 3.00 Å
Li ×4 at 0.7500 0.7500 0.2500; neighbours 4 Au at 2.60 Å, 4 Li at 2.60 Å
Si ×4 at 0.7500 0.7500 0.7500; neighbours 4 Au at 2.60 Å, 4 Li at 2.60 Å
Au ×4 at 0.0000 0.5000 0.5000; neighbours 10 Li at 2.60–3.00 Å, 4 Si at 2.60 Å
Volume 54.2 Å³ per formula unit, formation energy -38 kcal/mol

---

### Li2AuSn
Space group F-43m (No. 216), 16 atoms in the conventional cell
Cell: a = 6.401 Å
Li ×4 at 0.2500 0.7500 0.2500; neighbours 4 Au at 2.77 Å, 4 Li at 2.77 Å, 6 Sn at 3.20 Å
Li ×4 at 0.5000 0.5000 0.5000; neighbours 4 Sn at 2.77 Å, 4 Li at 2.77 Å, 6 Au at 3.20 Å
Sn ×4 at 0.7500 0.7500 0.2500; neighbours 4 Au at 2.77 Å, 10 Li at 2.77–3.20 Å
Au ×4 at 0.0000 0.0000 0.0000; neighbours 10 Li at 2.77–3.20 Å, 4 Sn at 2.77 Å
Volume 65.6 Å³ per formula unit, formation energy -48 kcal/mol

---

### LiTbAu2
Space group Fm-3m (No. 225), 16 atoms in the conventional cell
Cell: a = 6.803 Å
Li ×4 at 0.0000 0.0000 0.0000; neighbours 8 Au at 2.95 Å, 6 Tb at 3.40 Å
Tb ×4 at 0.5000 0.5000 0.5000; neighbours 8 Au at 2.95 Å, 6 Li at 3.40 Å, 12 Tb at 4.81 Å
Au ×8 at 0.2500 0.2500 0.2500; neighbours 4 Tb at 2.95 Å, 4 Li at 2.95 Å
Volume 78.7 Å³ per formula unit, formation energy -56 kcal/mol

---

### LiTiAu2
Space group Pmm2 (No. 25), 4 atoms in the conventional cell
Cell: a = 2.783 Å, b = 4.689 Å, c = 4.835 Å
Li ×1 at 0.5000 0.5000 0.1698; neighbours 8 Au at 2.74–2.84 Å, 2 Li at 2.78 Å, 2 Ti at 3.05 Å
Ti ×1 at 0.5000 0.0000 0.5722; neighbours 8 Au at 2.78–2.80 Å, 2 Ti at 2.78 Å, 2 Li at 3.05 Å
Au ×1 at 0.0000 0.5000 0.6826; neighbours 4 Li at 2.74–2.84 Å, 4 Ti at 2.78 Å, 4 Au at 2.78–3.02 Å
Au ×1 at 0.0000 0.0000 0.0754; neighbours 4 Li at 2.76 Å, 4 Ti at 2.78–2.80 Å, 4 Au at 2.78–3.02 Å
Volume 63.1 Å³ per formula unit, formation energy -36 kcal/mol

---

### Li2AuTl
Space group F-43m (No. 216), 16 atoms in the conventional cell
Cell: a = 6.514 Å
Li ×4 at 0.7500 0.2500 0.2500; neighbours 4 Au at 2.82 Å, 4 Li at 2.82 Å, 6 Tl at 3.26 Å
Li ×4 at 0.0000 0.0000 0.0000; neighbours 4 Li at 2.82 Å, 4 Tl at 2.82 Å, 6 Au at 3.26 Å
Tl ×4 at 0.7500 0.7500 0.2500; neighbours 10 Li at 2.82–3.26 Å, 4 Au at 2.82 Å
Au ×4 at 0.5000 0.5000 0.5000; neighbours 4 Tl at 2.82 Å, 10 Li at 2.82–3.26 Å
Volume 69.1 Å³ per formula unit, formation energy -33 kcal/mol